HoAuGe polymorphs (computed, from a machine-learned potential, ±7 meV/atom)

a) F-43m, 66.1 Å³ per formula unit, energy above the lowest 129 meV/atom
   Ho: 4 Au at 2.78 Å, 6 Ge at 3.21 Å, 12 Ho at 4.54 Å
   Ge: 4 Au at 2.78 Å, 6 Ho at 3.21 Å
   Au: 4 Ho at 2.78 Å, 4 Ge at 2.78 Å
b) P6_3mc, 59.9 Å³ per formula unit, energy above the lowest 0 meV/atom
   Ho: 6 Ge at 2.94–3.29 Å, 6 Au at 2.96–3.26 Å, 8 Ho at 3.60–4.38 Å
   Ge: 4 Au at 2.59–3.04 Å, 6 Ho at 2.94–3.29 Å
   Au: 4 Ge at 2.59–3.04 Å, 6 Ho at 2.96–3.26 Å